# Relaxed crystal structure (computed, from a machine-learned potential, ±0.03 eV per atom)

### SrI2
Space group P4_2/mnm (No. 136), 6 atoms in the conventional cell
Cell: a = 7.611 Å, c = 4.903 Å
Sr ×2 at 0.5000 0.5000 0.0000; neighbours 6 I at 3.25 Å
I ×4 at 0.8017 0.8017 0.0000; neighbours 3 Sr at 3.25 Å
Volume 142.0 Å³ per formula unit, formation energy -5.77 eV per formula unit
Same arrangement of atoms: PdF2, DyBr2, CaCl2, HoCl2

# Relaxed crystal structures (±4 kJ/mol per atom)

### SrUI6
Space group C2/c (No. 15), 32 atoms in the conventional cell
Cell: a = 7.820 Å, b = 13.436 Å, c = 14.052 Å, β = 100.85 °
Sr ×4 at 0.5000 0.5823 0.2500
U ×4 at 0.5000 0.9169 0.2500
I ×8 at 0.3920 0.9231 0.8753
I ×8 at 0.1459 0.0867 0.6208
I ×8 at 0.3814 0.7624 0.3780
Volume 362.5 Å³ per formula unit, formation energy -1093 kJ/mol

### Sr2YI7
Space group P2_1 (No. 4), 40 atoms in the conventional cell
Cell: a = 8.084 Å, b = 14.095 Å, c = 14.700 Å, β = 97.25 °
Sr ×2 at 0.8137 0.5399 0.3148
Sr ×2 at 0.7469 0.1277 0.1566
Sr ×2 at 0.7121 0.8009 0.6623
Sr ×2 at 0.8815 0.3749 0.8093
Y ×2 at 0.6195 0.8345 0.0649
Y ×2 at 0.6202 0.0839 0.5516
I ×2 at 0.6782 0.7073 0.4435
I ×2 at 0.6111 0.4216 0.4860
I ×2 at 0.6065 0.5000 0.9345
I ×2 at 0.6312 0.1633 0.3636
I ×2 at 0.6928 0.2198 0.9315
I ×2 at 0.5893 0.7711 0.8692
I ×2 at 0.7344 0.9042 0.2566
I ×2 at 0.6007 0.0186 0.7467
I ×2 at 0.9192 0.3480 0.2120
I ×2 at 0.8832 0.5870 0.7189
I ×2 at 0.8446 0.6705 0.1244
I ×2 at 0.1254 0.7234 0.3642
I ×2 at 0.8899 0.9652 0.0128
I ×2 at 0.0981 0.4513 0.4720
Volume 415.4 Å³ per formula unit, formation energy -1722 kJ/mol